# Relaxed crystal structures (calculated, ±0.03 eV per atom)

### Ba2Cu3LaO8
Space group P4/mmm (No. 123), 14 atoms in the conventional cell
Cell: a = 3.918 Å, c = 11.624 Å
Ba ×2 at 0.0000 0.0000 0.1686; neighbours 12 O at 2.77–3.02 Å
La ×1 at 0.0000 0.0000 0.5000; neighbours 8 O at 2.50 Å
Cu ×1 at 0.5000 0.5000 0.0000; neighbours 6 O at 1.90–1.96 Å
Cu ×2 at 0.5000 0.5000 0.3404; neighbours 5 O at 1.98–2.06 Å
O ×2 at 0.0000 0.5000 0.0000; neighbours 2 Cu at 1.96 Å, 4 Ba at 2.77 Å
O ×2 at 0.5000 0.5000 0.1632; neighbours 2 Cu at 1.90–2.06 Å, 4 Ba at 2.77 Å
O ×4 at 0.0000 0.5000 0.3667; neighbours 2 Cu at 1.98 Å, 2 La at 2.50 Å, 2 Ba at 3.02 Å
Volume 178.5 Å³ per formula unit, formation energy -25.99 eV per formula unit

---

### Ba3Cu6La3O14
Space group P2/m (No. 10), 26 atoms in the conventional cell
Cell: a = 5.580 Å, b = 5.636 Å, c = 11.182 Å, β = 91.62 °
Ba ×2 at 0.0205 0.0000 0.8318; neighbours 10 O at 2.64–3.03 Å
Ba ×1 at 0.5000 0.5000 0.5000; neighbours 8 O at 2.62–2.67 Å
La ×2 at 0.5097 0.5000 0.8244; neighbours 10 O at 2.36–3.24 Å
La ×1 at 0.0000 0.0000 0.5000; neighbours 8 O at 2.52–2.66 Å
Cu ×2 at 0.5067 0.0000 0.6526; neighbours 4 O at 1.94 Å
Cu ×1 at 0.5000 0.0000 0.0000; neighbours 4 O at 1.84 Å
Cu ×1 at 0.0000 0.5000 0.0000; neighbours 6 O at 1.84–2.23 Å
Cu ×2 at 0.0071 0.5000 0.6654; neighbours 5 O at 2.02–2.04 Å
O ×2 at 0.0901 0.5000 0.8426; neighbours 2 Cu at 1.84–2.02 Å, 2 La at 2.36–3.24 Å, 2 Ba at 2.85 Å
O ×4 at 0.7541 0.2428 0.6594; neighbours 2 Cu at 1.94–2.02 Å, 2 La at 2.66–2.74 Å, 2 Ba at 2.67–2.76 Å
O ×4 at 0.2547 0.7631 0.6464; neighbours 2 Cu at 1.94–2.04 Å, 2 La at 2.52–2.83 Å, 2 Ba at 2.62–2.82 Å
O ×4 at 0.7111 0.2365 0.9609; neighbours 2 Cu at 1.84–2.23 Å, 2 La at 2.39–3.11 Å, 2 Ba at 2.64–3.03 Å
Volume 351.6 Å³ per formula unit, formation energy -54.22 eV per formula unit

---

### Ba4Cu6LaPrO14
Space group Pmmm (No. 47), 26 atoms in the conventional cell
Cell: a = 3.854 Å, b = 3.902 Å, c = 23.431 Å
Ba ×2 at 0.0000 0.0000 0.8410; neighbours 10 O at 2.75–2.97 Å
Ba ×2 at 0.0000 0.0000 0.3393; neighbours 10 O at 2.76–2.94 Å
La ×1 at 0.0000 0.0000 0.5000; neighbours 8 O at 2.49–2.50 Å
Pr ×1 at 0.0000 0.0000 0.0000; neighbours 8 O at 2.43–2.45 Å
Cu ×2 at 0.5000 0.5000 0.9250; neighbours 5 O at 1.95–2.22 Å
Cu ×2 at 0.5000 0.5000 0.4220; neighbours 5 O at 1.94–2.22 Å
Cu ×2 at 0.5000 0.5000 0.7514; neighbours 4 O at 1.84–1.95 Å
O ×2 at 0.5000 0.5000 0.8302; neighbours 2 Cu at 1.85–2.22 Å, 4 Ba at 2.75 Å
O ×2 at 0.5000 0.5000 0.3270; neighbours 2 Cu at 1.84–2.22 Å, 4 Ba at 2.76 Å
O ×2 at 0.5000 0.0000 0.7518; neighbours 2 Cu at 1.95 Å, 4 Ba at 2.84–2.88 Å
O ×2 at 0.0000 0.5000 0.9366; neighbours 2 Cu at 1.95 Å, 2 Pr at 2.45 Å, 2 Ba at 2.97 Å
O ×2 at 0.0000 0.5000 0.4330; neighbours 2 Cu at 1.94 Å, 2 La at 2.50 Å, 2 Ba at 2.94 Å
O ×2 at 0.5000 0.0000 0.9367; neighbours 2 Cu at 1.97 Å, 2 Pr at 2.43 Å, 2 Ba at 2.96 Å
O ×2 at 0.5000 0.0000 0.4330; neighbours 2 Cu at 1.97 Å, 2 La at 2.49 Å, 2 Ba at 2.92 Å
Volume 352.4 Å³ per formula unit, formation energy -53.83 eV per formula unit

---

### Ba9Cu9La9Ru9O46
Space group P1 (No. 1), 82 atoms in the conventional cell
Cell: a = 5.490 Å, b = 5.505 Å, c = 37.861 Å, α = 93.94 °, β = 93.84 °, γ = 91.86 °
Ba: neighbours 8 to 12 O at 2.52–3.43 Å
La: neighbours 8 to 12 O at 2.28–3.39 Å
Cu: neighbours 2 to 6 O at 1.90–2.45 Å
Ru: neighbours 4 to 6 O at 1.84–2.12 Å
O: neighbours 0 to 2 Ru at 1.84–2.12 Å, 0 to 4 La at 2.28–3.39 Å, 0 to 4 Ba at 2.52–3.43 Å, 0 to 2 Cu at 1.90–2.45 Å
Volume 1138.2 Å³ per formula unit, formation energy -169.23 eV per formula unit

---

### Ba2Sr2Cu6La2O13
Space group Fmm2 (No. 42), 100 atoms in the conventional cell
Cell: a = 7.683 Å, b = 7.868 Å, c = 23.352 Å
Ba ×8 at 0.2563 0.0000 0.6563; neighbours 9 O at 2.73–3.10 Å
Sr ×8 at 0.7471 0.0000 0.8471; neighbours 9 O at 2.60–3.00 Å
La ×8 at 0.2502 0.0000 0.9983; neighbours 8 O at 2.45–2.54 Å
Cu ×8 at 0.0000 0.7513 0.5749; neighbours 5 O at 1.93–2.34 Å
Cu ×8 at 0.5000 0.7484 0.9209; neighbours 5 O at 1.93–2.21 Å
Cu ×8 at 0.5000 0.7628 0.7524; neighbours 3 O at 1.80–1.88 Å
O ×8 at 0.0000 0.7657 0.6751; neighbours 2 Cu at 1.82–2.34 Å, 4 Ba at 2.73–2.84 Å
O ×8 at 0.5000 0.7105 0.8272; neighbours 2 Cu at 1.80–2.21 Å, 4 Sr at 2.60–3.00 Å
O ×8 at 0.2500 0.7500 0.5650; neighbours 2 Cu at 1.93 Å, 2 La at 2.51 Å, 2 Ba at 2.90 Å
O ×4 at 0.5000 0.0000 0.5673; neighbours 2 Cu at 1.99 Å, 2 La at 2.51 Å, 2 Ba at 2.80 Å
O ×4 at 0.0000 0.0000 0.5653; neighbours 2 Cu at 1.97 Å, 2 La at 2.48 Å, 2 Ba at 2.90 Å
O ×8 at 0.2500 0.2500 0.9305; neighbours 2 Cu at 1.93 Å, 2 La at 2.52 Å, 2 Sr at 2.77 Å
O ×4 at 0.0000 0.0000 0.9330; neighbours 2 Cu at 1.97 Å, 2 La at 2.45 Å, 2 Sr at 2.79 Å
O ×4 at 0.5000 0.0000 0.9269; neighbours 2 Cu at 1.98 Å, 2 La at 2.54 Å, 2 Sr at 2.66 Å
O ×4 at 0.5000 0.0000 0.7619; neighbours 2 Cu at 1.88 Å, 2 Sr at 2.75 Å, 2 Ba at 3.10 Å
Volume 352.9 Å³ per formula unit, formation energy -52.78 eV per formula unit

---

### Ba2Cu2LaTaO8
Space group P4/mmm (No. 123), 14 atoms in the conventional cell
Cell: a = 3.963 Å, c = 11.957 Å
Ba ×2 at 0.5000 0.5000 0.1944; neighbours 12 O at 2.83–3.05 Å
La ×1 at 0.5000 0.5000 0.5000; neighbours 8 O at 2.52 Å
Ta ×1 at 0.0000 0.0000 0.0000; neighbours 6 O at 1.95–1.98 Å
Cu ×2 at 0.0000 0.0000 0.6466; neighbours 5 O at 1.99–2.27 Å
O ×2 at 0.0000 0.0000 0.1634; neighbours 1 Ta at 1.95 Å, 1 Cu at 2.27 Å, 4 Ba at 2.83 Å
O ×4 at 0.5000 0.0000 0.6303; neighbours 2 Cu at 1.99 Å, 2 La at 2.52 Å, 2 Ba at 2.88 Å
O ×2 at 0.5000 0.0000 0.0000; neighbours 2 Ta at 1.98 Å, 4 Ba at 3.05 Å
Volume 187.8 Å³ per formula unit, formation energy -37.88 eV per formula unit

---

### BaCuLaTiO6
Space group Pmma (No. 51), 40 atoms in the conventional cell
Cell: a = 5.552 Å, b = 3.908 Å, c = 21.980 Å
Ba ×2 at 0.2500 0.5000 0.8055; neighbours 12 O at 2.78–2.86 Å
Ba ×2 at 0.7500 0.5000 0.9359; neighbours 12 O at 2.78–2.89 Å
La ×2 at 0.2500 0.5000 0.3186; neighbours 12 O at 2.63–2.78 Å
La ×2 at 0.7500 0.5000 0.4390; neighbours 12 O at 2.54–2.78 Å
Ti ×2 at 0.2500 0.0000 0.9354; neighbours 6 O at 1.95–1.99 Å
Ti ×2 at 0.7500 0.0000 0.8070; neighbours 6 O at 1.92–1.99 Å
Cu ×2 at 0.2500 0.0000 0.4392; neighbours 6 O at 1.92–1.95 Å
Cu ×2 at 0.7500 0.0000 0.3173; neighbours 6 O at 1.94–1.98 Å
O ×2 at 0.7500 0.5000 0.8046; neighbours 2 Ti at 1.95 Å, 1 La at 2.71 Å, 3 Ba at 2.78–2.89 Å
O ×2 at 0.2500 0.5000 0.9354; neighbours 2 Ti at 1.95 Å, 4 Ba at 2.78–2.86 Å
O ×2 at 0.7500 0.5000 0.3234; neighbours 2 Cu at 1.96 Å, 3 La at 2.54–2.78 Å, 1 Ba at 2.83 Å
O ×2 at 0.2500 0.5000 0.4384; neighbours 2 Cu at 1.95 Å, 4 La at 2.63–2.78 Å
O ×4 at 0.0010 0.0000 0.8713; neighbours 2 Ti at 1.97 Å, 4 Ba at 2.79 Å
O ×2 at 0.5000 0.0000 0.0000; neighbours 2 Ti at 1.99 Å, 4 Ba at 2.78 Å
O ×4 at 0.4837 0.0000 0.2576; neighbours 1 Ti at 1.92 Å, 1 Cu at 1.98 Å, 2 La at 2.70 Å, 2 Ba at 2.82 Å
O ×4 at 0.9989 0.0000 0.3790; neighbours 2 Cu at 1.92 Å, 4 La at 2.73 Å
O ×2 at 0.5000 0.0000 0.5000; neighbours 2 Cu at 1.93 Å, 4 La at 2.75 Å
Volume 119.2 Å³ per formula unit, formation energy -28.16 eV per formula unit

---

### Tl2Ba3Cu4La5O18
Space group P1 (No. 1), 32 atoms in the conventional cell
Cell: a = 5.364 Å, b = 5.382 Å, c = 15.962 Å, α = 90.02 °, β = 99.55 °, γ = 90.02 °
Ba ×1 at 0.9124 0.5000 0.8338; neighbours 9 O at 2.62–2.81 Å
Ba ×1 at 0.0839 0.5011 0.1668; neighbours 9 O at 2.68–2.86 Å
Ba ×1 at 0.5824 0.0016 0.1651; neighbours 9 O at 2.72–2.98 Å
La ×1 at 0.7906 0.5082 0.5954; neighbours 9 O at 2.32–2.90 Å
La ×1 at 0.2949 0.9973 0.5930; neighbours 9 O at 2.33–2.86 Å
La ×1 at 0.7038 0.0049 0.4085; neighbours 9 O at 2.39–2.87 Å
La ×1 at 0.2003 0.4974 0.4085; neighbours 9 O at 2.38–2.86 Å
La ×1 at 0.4058 0.0067 0.8252; neighbours 9 O at 2.44–3.03 Å
Tl ×1 at 0.4627 0.5266 0.9959; neighbours 5 O at 2.06–3.11 Å
Tl ×1 at 0.9701 0.9648 0.9958; neighbours 5 O at 2.06–3.09 Å
Cu ×1 at 0.8491 0.0030 0.7072; neighbours 5 O at 1.90–2.32 Å
Cu ×1 at 0.3488 0.5027 0.7072; neighbours 5 O at 1.90–2.33 Å
Cu ×1 at 0.6470 0.5012 0.2966; neighbours 5 O at 1.90–2.39 Å
Cu ×1 at 0.1473 0.0009 0.2970; neighbours 5 O at 1.90–2.34 Å
O ×1 at 0.9626 0.0092 0.8653; neighbours 1 Tl at 2.09 Å, 2 La at 2.56–2.95 Å, 2 Ba at 2.69–2.79 Å
O ×1 at 0.4338 0.4564 0.8658; neighbours 1 Tl at 2.09 Å, 2 La at 2.50–3.03 Å, 2 Ba at 2.71–2.77 Å
O ×1 at 0.5720 0.4931 0.1255; neighbours 1 Tl at 2.06 Å, 4 Ba at 2.72–2.81 Å
O ×1 at 0.0651 0.0127 0.1253; neighbours 1 Tl at 2.06 Å, 4 Ba at 2.71–2.83 Å
O ×1 at 0.7682 0.9796 0.5598; neighbours 1 Cu at 2.32 Å, 5 La at 2.39–2.90 Å
O ×1 at 0.2881 0.5200 0.5596; neighbours 1 Cu at 2.33 Å, 5 La at 2.38–2.86 Å
O ×1 at 0.7305 0.4841 0.4481; neighbours 5 La at 2.32–2.87 Å, 1 Cu at 2.39 Å
O ×1 at 0.2134 0.0169 0.4455; neighbours 5 La at 2.33–2.86 Å, 1 Cu at 2.34 Å
O ×1 at 0.1064 0.7589 0.7091; neighbours 2 Cu at 1.90 Å, 3 La at 2.59–2.64 Å, 1 Ba at 2.77 Å
O ×1 at 0.5920 0.2462 0.7061; neighbours 2 Cu at 1.90 Å, 3 La at 2.58–2.63 Å, 1 Ba at 2.79 Å
O ×1 at 0.5941 0.7601 0.7123; neighbours 2 Cu at 1.90 Å, 3 La at 2.58–2.66 Å, 1 Ba at 2.75 Å
O ×1 at 0.1011 0.2485 0.7030; neighbours 2 Cu at 1.90 Å, 3 La at 2.57–2.67 Å, 1 Ba at 2.81 Å
O ×1 at 0.4011 0.7510 0.3028; neighbours 2 Cu at 1.90 Å, 2 La at 2.54 Å, 2 Ba at 2.86–2.88 Å
O ×1 at 0.8967 0.2506 0.2986; neighbours 2 Cu at 1.90 Å, 2 La at 2.55 Å, 2 Ba at 2.82 Å
O ×1 at 0.8985 0.7511 0.3015; neighbours 2 Cu at 1.90 Å, 2 La at 2.54 Å, 2 Ba at 2.85 Å
O ×1 at 0.3997 0.2511 0.3000; neighbours 2 Cu at 1.90 Å, 2 La at 2.55 Å, 2 Ba at 2.83–2.85 Å
O ×1 at 0.5347 0.9437 0.9776; neighbours 3 Tl at 2.30–3.09 Å, 1 La at 2.44 Å, 1 Ba at 2.98 Å
O ×1 at 0.0428 0.5502 0.9982; neighbours 3 Tl at 2.26–3.11 Å, 2 Ba at 2.62–2.68 Å
Volume 454.4 Å³ per formula unit, formation energy -76.89 eV per formula unit